## Cu2Dy2O5 polymorphs (computed, ±7 meV/atom)

a) Pna2_1, 117.5 Å³ per formula unit, energy above the lowest 0 meV/atom; a = 10.798 Å, b = 3.501 Å, c = 12.431 Å
   Dy: 6 O at 2.22–2.30 Å
   Cu: 4 O at 1.93–2.00 Å
   O: 1 to 2 Cu at 1.93–2.00 Å, 2 to 3 Dy at 2.22–2.30 Å
b) Pnma, 123.3 Å³ per formula unit, energy above the lowest 24 meV/atom; a = 6.202 Å, b = 11.138 Å, c = 7.138 Å
   Dy: 7 O at 2.25–2.51 Å
   Cu: 3 to 4 O at 1.84–2.02 Å
   O: 1 to 3 Cu at 1.84–2.02 Å, 2 to 3 Dy at 2.25–2.51 Å


## DyCuSi polymorphs

a) P6_3/mmc, 54.9 Å³ per formula unit, relative energy 0 meV/atom; a = 4.138 Å, c = 7.399 Å
   Dy (0.000, 0.000, 0.500): 6 Cu at 3.02 Å, 6 Si at 3.02 Å, 8 Dy at 3.70–4.14 Å
   Cu (0.333, 0.667, 0.250): 3 Si at 2.39 Å, 6 Dy at 3.02 Å
   Si (0.667, 0.333, 0.250): 3 Cu at 2.39 Å, 6 Dy at 3.02 Å
b) P-6m2, 54.8 Å³ per formula unit, relative energy 45 meV/atom; a = 4.110 Å, c = 3.750 Å
   Dy (0.667, 0.333, 0.000): 6 Si at 3.02 Å, 6 Cu at 3.02 Å, 8 Dy at 3.75–4.11 Å
   Cu (0.000, 0.000, 0.500): 3 Si at 2.37 Å, 6 Dy at 3.02 Å
   Si (0.333, 0.667, 0.500): 3 Cu at 2.37 Å, 6 Dy at 3.02 Å


## Crystal structures (±1.2 kcal/mol per atom)

CuDy3SiS7
Space group P6_3 (No. 173), 24 atoms in the conventional cell
Cell: a = 9.832 Å, c = 5.635 Å
Dy ×6 at 0.3581 0.2302 0.2444; neighbours 8 S at 2.76–3.06 Å
Cu ×2 at 0.0000 0.0000 0.2027; neighbours 3 S at 2.24 Å
Si ×2 at 0.3333 0.6667 0.3322; neighbours 4 S at 2.09–2.13 Å
S ×2 at 0.3333 0.6667 0.9608; neighbours 1 Si at 2.09 Å, 3 Dy at 2.94 Å
S ×6 at 0.7405 0.8339 0.2224; neighbours 1 Cu at 2.24 Å, 4 Dy at 2.76–3.06 Å
S ×6 at 0.4158 0.5223 0.4818; neighbours 1 Si at 2.13 Å, 3 Dy at 2.76–2.95 Å
Volume 235.9 Å³ per formula unit, formation energy -501 kcal/mol
Same arrangement of atoms: CuTb3SiSe7, AgLa3SnS7, CuNd3SnS7, CuPr3GeS7

CuDy3SnS7
Space group P6_3 (No. 173), 24 atoms in the conventional cell
Cell: a = 9.667 Å, c = 6.156 Å
Dy ×6 at 0.1516 0.7912 0.7660; neighbours 8 S at 2.71–3.63 Å
Cu ×2 at 0.0000 0.0000 0.6479; neighbours 3 S at 2.23 Å
Sn ×2 at 0.3333 0.6667 0.3319; neighbours 4 S at 2.36–2.39 Å
S ×2 at 0.3333 0.6667 0.9481; neighbours 1 Sn at 2.36 Å, 3 Dy at 2.81 Å
S ×6 at 0.5207 0.4392 0.0106; neighbours 1 Sn at 2.39 Å, 3 Dy at 2.83–3.10 Å
S ×6 at 0.8520 0.7356 0.6916; neighbours 1 Cu at 2.23 Å, 4 Dy at 2.71–3.63 Å
Volume 249.1 Å³ per formula unit, formation energy -471 kcal/mol
Same arrangement of atoms: CuDy3SnSe7, CuTb3SnSe7

DyCuSb2
Space group P4/nmm (No. 129), 8 atoms in the conventional cell, origin choice 2
Cell: a = 4.240 Å, c = 9.812 Å
Dy ×2 at 0.7500 0.7500 0.2527; neighbours 9 Sb at 3.13–4.07 Å, 4 Cu at 3.26 Å, 4 Dy at 4.24 Å
Cu ×2 at 0.2500 0.7500 0.0000; neighbours 4 Sb at 2.65 Å, 4 Cu at 3.00 Å, 4 Dy at 3.26 Å
Sb ×2 at 0.7500 0.7500 0.8382; neighbours 4 Cu at 2.65 Å, 5 Dy at 3.13–4.07 Å
Sb ×2 at 0.7500 0.2500 0.5000; neighbours 4 Sb at 3.00 Å, 4 Dy at 3.22 Å
Volume 88.2 Å³ per formula unit, formation energy -72 kcal/mol
Same arrangement of atoms: PrAuBi2, CeCuSb2, NdPdSb2, NdCuSb2


## BaEuDyWO6 polymorphs (±6 kJ/mol)

a) F-43m, 144.1 Å³ per formula unit, energy above the lowest 17.6 kJ/mol
   Ba: 12 O at 2.95 Å
   Eu: 12 O at 2.95 Å
   Dy: 6 O at 2.21 Å
   W: 6 O at 1.96 Å
   O: 1 W at 1.96 Å, 1 Dy at 2.21 Å, 2 Eu at 2.95 Å, 2 Ba at 2.95 Å
b) P-1, 142.5 Å³ per formula unit, energy above the lowest 0.0 kJ/mol
   Ba: 12 O at 2.73–3.40 Å
   Eu: 11 O at 2.57–3.29 Å
   Dy: 6 O at 2.22–2.24 Å
   W: 6 O at 1.97 Å
   O: 1 W at 1.97 Å, 1 Dy at 2.22–2.24 Å, 1 to 2 Eu at 2.57–3.29 Å, 2 Ba at 2.73–3.40 Å